# Crystal structures (computed, machine-learned potential, ±0.9 kcal/mol per atom)

Tm2TiO5
Space group Pnma (No. 62), 32 atoms in the conventional cell
Cell: a = 7.345 Å, b = 3.563 Å, c = 15.200 Å
Tm ×4 at 0.1258 0.2500 0.5788
Tm ×4 at 0.1446 0.2500 0.2414
Ti ×4 at 0.1245 0.2500 0.9231
O ×4 at 0.0919 0.7500 0.6727
O ×4 at 0.0956 0.7500 0.9614
O ×4 at 0.1001 0.7500 0.1500
O ×4 at 0.1473 0.7500 0.4923
O ×4 at 0.2614 0.2500 0.8228
Volume 99.4 Å³ per formula unit, formation energy -689 kcal/mol

Tm2TiO5
Space group P1 (No. 1), 64 atoms in the conventional cell
Cell: a = 7.127 Å, b = 7.227 Å, c = 17.981 Å, α = 88.86 °, β = 89.78 °, γ = 62.19 °
Tm: neighbours 5 to 8 O at 2.06–3.19 Å
Ti: neighbours 5 to 7 O at 1.78–2.77 Å
O: neighbours 2 to 4 Tm at 2.06–3.19 Å, 0 to 2 Ti at 1.78–2.77 Å
Volume 102.4 Å³ per formula unit, formation energy -668 kcal/mol

Tm2TiO5
Space group Cmcm (No. 63), 32 atoms in the conventional cell
Cell: a = 4.022 Å, b = 10.844 Å, c = 10.312 Å
Tm ×8 at 0.5000 0.3567 0.4295
Ti ×4 at 0.5000 0.3293 0.7500
O ×8 at 0.5000 0.4494 0.8775
O ×8 at 0.0000 0.2904 0.4083
O ×4 at 0.5000 0.2244 0.2500
Volume 112.4 Å³ per formula unit, formation energy -676 kcal/mol

Tm10Ti6O27
Space group P1 (No. 1), 86 atoms in the conventional cell
Cell: a = 7.115 Å, b = 7.180 Å, c = 23.652 Å, α = 82.59 °, β = 82.00 °, γ = 60.75 °
Tm: neighbours 5 to 8 O at 2.10–2.94 Å
Ti: neighbours 5 to 6 O at 1.82–2.16 Å
O: neighbours 1 to 4 Tm at 2.10–2.94 Å, 0 to 2 Ti at 1.82–2.16 Å
Volume 520.6 Å³ per formula unit, formation energy -3639 kcal/mol

Tm2TiO5
Space group Cc (No. 9), 32 atoms in the conventional cell
Cell: a = 11.543 Å, b = 5.225 Å, c = 7.472 Å, β = 114.73 °
Tm ×4 at 0.3602 0.0012 0.2460
Tm ×4 at 0.1379 0.5088 0.2559
Ti ×4 at 0.0012 0.9877 0.4832
O ×4 at 0.4288 0.8207 0.0432
O ×4 at 0.3306 0.6424 0.3608
O ×4 at 0.1698 0.1454 0.1458
O ×4 at 0.0726 0.3156 0.4592
O ×4 at 0.4988 0.3269 0.2558
Volume 102.3 Å³ per formula unit, formation energy -677 kcal/mol

Ti2UO6
Space group C2/m (No. 12), 18 atoms in the conventional cell
Cell: a = 9.812 Å, b = 3.764 Å, c = 6.908 Å, β = 119.35 °
U ×2 at 0.0000 0.0000 0.0000
Ti ×4 at 0.6771 0.5000 0.6096
O ×4 at 0.7227 0.0000 0.5975
O ×4 at 0.8482 0.5000 0.8973
O ×4 at 0.4765 0.5000 0.3081
Volume 111.2 Å³ per formula unit, formation energy -714 kcal/mol

TiVO4
Space group Pm (No. 6), 24 atoms in the conventional cell
Cell: a = 3.708 Å, b = 3.824 Å, c = 18.834 Å, β = 90.49 °
Ti ×1 at 0.9901 0.0000 0.6198
Ti ×1 at 0.5161 0.5000 0.3699
Ti ×1 at 0.9730 0.0000 0.1199
Ti ×1 at 0.4799 0.5000 0.8699
V ×1 at 0.0650 0.5000 0.5021
V ×1 at 0.4352 0.0000 0.2521
V ×1 at 0.0441 0.5000 0.0021
V ×1 at 0.5543 0.0000 0.7521
O ×1 at 0.0027 0.0000 0.5201
O ×1 at 0.4991 0.5000 0.2702
O ×1 at 0.9818 0.0000 0.0202
O ×1 at 0.4920 0.5000 0.7701
O ×1 at 0.0025 0.0000 0.7336
O ×1 at 0.5132 0.5000 0.4837
O ×1 at 0.9855 0.0000 0.2338
O ×1 at 0.4923 0.5000 0.9837
O ×1 at 0.5006 0.0000 0.3529
O ×1 at 0.9870 0.5000 0.1029
O ×1 at 0.4962 0.0000 0.8528
O ×1 at 0.0066 0.5000 0.6028
O ×1 at 0.9906 0.5000 0.8964
O ×1 at 0.5009 0.0000 0.6463
O ×1 at 0.0102 0.5000 0.3963
O ×1 at 0.4810 0.0000 0.1463
Volume 66.7 Å³ per formula unit, formation energy -395 kcal/mol

TiV3O8
Space group P1 (No. 1), 12 atoms in the conventional cell
Cell: a = 3.727 Å, b = 6.361 Å, c = 6.392 Å, α = 106.49 °, β = 90.01 °, γ = 106.80 °
Ti ×1 at 0.7010 0.3811 0.2796
V ×1 at 0.3496 0.7961 0.3186
V ×1 at 0.5600 0.2055 0.6910
V ×1 at 0.3164 0.6110 0.7268
O ×1 at 0.1394 0.2674 0.6974
O ×1 at 0.2474 0.4762 0.3457
O ×1 at 0.3725 0.7225 0.9938
O ×1 at 0.4439 0.8862 0.6316
O ×1 at 0.5691 0.1127 0.3677
O ×1 at 0.6517 0.2730 0.9997
O ×1 at 0.7727 0.5276 0.6521
O ×1 at 0.8763 0.7408 0.2960
Volume 138.5 Å³ per formula unit, formation energy -739 kcal/mol

* * *

# Crystal structures (±0.03 eV/atom)

### TiV2O7
Space group Pa-3 (No. 205), 40 atoms in the conventional cell
Cell: a = 8.536 Å
Ti ×4 at 0.5000 0.5000 0.5000; neighbours 6 O at 1.93 Å
V ×8 at 0.6196 0.3804 0.8804; neighbours 4 O at 1.69–1.77 Å
O ×4 at 0.5000 0.5000 0.0000; neighbours 2 V at 1.77 Å
O ×24 at 0.5645 0.1915 0.8984; neighbours 1 V at 1.69 Å, 1 Ti at 1.93 Å
Volume 155.5 Å³ per formula unit, formation energy -2.572 eV/atom
Same arrangement of atoms: SnV2O7, SnP2O7, ZrV2O7, SiP2O7

---

### TiVO3
Space group R3c (No. 161), 30 atoms in the conventional cell
Cell: a = 5.027 Å, c = 13.926 Å
Ti ×6 at 0.6667 0.3333 0.1823; neighbours 6 O at 1.92–2.09 Å, 1 V at 2.74 Å
V ×6 at 0.3333 0.6667 0.3192; neighbours 6 O at 2.04–2.07 Å, 1 Ti at 2.74 Å
O ×18 at 0.6504 0.6360 0.0829; neighbours 2 Ti at 1.92–2.09 Å, 2 V at 2.04–2.07 Å
Volume 50.8 Å³ per formula unit, formation energy -2.882 eV/atom
Same arrangement of atoms: CrVO3, TiReN3

---

### Ti4VO8
Space group C2/m (No. 12), 26 atoms in the conventional cell
Cell: a = 9.967 Å, b = 5.874 Å, c = 5.732 Å, β = 123.94 °
Ti ×2 at 0.0000 0.5000 0.0000; neighbours 6 O at 2.05 Å, 2 V at 2.87 Å, 4 Ti at 2.89 Å
Ti ×2 at 0.0000 0.0000 0.5000; neighbours 6 O at 2.06–2.07 Å
Ti ×4 at 0.7500 0.7500 0.0000; neighbours 6 O at 1.93–2.01 Å, 2 Ti at 2.89 Å
V ×2 at 0.0000 0.5000 0.5000; neighbours 6 O at 1.97–2.01 Å, 2 Ti at 2.87 Å
O ×4 at 0.2369 0.5000 0.7690; neighbours 2 Ti at 1.93 Å, 1 V at 1.97 Å
O ×8 at 0.9932 0.2553 0.2481; neighbours 1 V at 2.01 Å, 3 Ti at 2.01–2.06 Å
O ×4 at 0.7505 0.5000 0.7606; neighbours 4 Ti at 2.01–2.07 Å
Volume 139.2 Å³ per formula unit, formation energy -2.950 eV/atom

---

### TiVO4
Space group P1 (No. 1), 24 atoms in the conventional cell
Cell: a = 5.407 Å, b = 5.410 Å, c = 8.715 Å, α = 86.35 °, β = 86.35 °, γ = 72.70 °
Ti ×1 at 0.1501 0.0986 0.3702; neighbours 6 O at 1.83–2.11 Å
Ti ×1 at 0.6059 0.6543 0.8759; neighbours 6 O at 1.83–2.09 Å
Ti ×1 at 0.2521 0.2715 0.7381; neighbours 6 O at 1.84–2.09 Å, 1 V at 2.87 Å
Ti ×1 at 0.7541 0.7343 0.2573; neighbours 6 O at 1.90–2.01 Å, 1 V at 2.83 Å
V ×1 at 0.3547 0.3733 0.1181; neighbours 6 O at 1.77–2.06 Å
V ×1 at 0.9725 0.0142 0.0074; neighbours 6 O at 1.76–2.06 Å
V ×1 at 0.8920 0.8733 0.6360; neighbours 6 O at 1.76–2.04 Å
V ×1 at 0.5266 0.4803 0.4954; neighbours 6 O at 1.75–2.07 Å, 2 Ti at 2.83–2.87 Å
O ×1 at 0.7227 0.7271 0.4754; neighbours 1 Ti at 1.90 Å, 2 V at 1.93–2.04 Å
O ×1 at 0.2310 0.2279 0.9767; neighbours 2 V at 1.77–2.06 Å, 1 Ti at 2.08 Å
O ×1 at 0.1979 0.7972 0.5006; neighbours 1 Ti at 1.89 Å, 2 V at 1.93–2.07 Å
O ×1 at 0.7089 0.2975 0.9984; neighbours 2 V at 1.76–2.06 Å, 1 Ti at 2.09 Å
O ×1 at 0.7950 0.2017 0.5004; neighbours 2 V at 1.75–2.02 Å, 1 Ti at 2.11 Å
O ×1 at 0.2978 0.7046 0.9995; neighbours 1 Ti at 1.88 Å, 2 V at 1.96–2.04 Å
O ×1 at 0.0201 0.0228 0.7723; neighbours 2 V at 1.76–2.05 Å, 1 Ti at 2.09 Å
O ×1 at 0.5271 0.5242 0.2730; neighbours 1 Ti at 1.90 Å, 2 V at 1.94–2.03 Å
O ×1 at 0.9712 0.9714 0.2242; neighbours 1 V at 1.89 Å, 2 Ti at 1.92–1.98 Å
O ×1 at 0.4728 0.4741 0.7228; neighbours 2 Ti at 1.84–1.99 Å, 1 V at 1.98 Å
O ×1 at 0.4480 0.0543 0.2493; neighbours 2 Ti at 1.83–2.01 Å, 1 V at 1.96 Å
O ×1 at 0.9417 0.5529 0.7517; neighbours 2 Ti at 1.90–2.00 Å, 1 V at 1.91 Å
O ×1 at 0.5488 0.9487 0.7508; neighbours 2 Ti at 1.83–1.99 Å, 1 V at 1.99 Å
O ×1 at 0.0574 0.4416 0.2511; neighbours 1 V at 1.88 Å, 2 Ti at 1.91–2.01 Å
O ×1 at 0.2744 0.2776 0.5260; neighbours 2 Ti at 1.84–1.98 Å, 1 V at 1.98 Å
O ×1 at 0.7773 0.7767 0.0292; neighbours 1 V at 1.88 Å, 2 Ti at 1.93–1.99 Å
Volume 60.7 Å³ per formula unit, formation energy -2.867 eV/atom

---

### TiV3O8
Space group Cc (No. 9), 48 atoms in the conventional cell
Cell: a = 14.791 Å, b = 3.733 Å, c = 12.160 Å, β = 124.47 °
Ti ×4 at 0.1103 0.2410 0.0510; neighbours 6 O at 1.71–2.28 Å
V ×4 at 0.0907 0.6883 0.2388; neighbours 6 O at 1.69–2.10 Å
V ×4 at 0.3866 0.7582 0.4420; neighbours 6 O at 1.64–2.33 Å
V ×4 at 0.4046 0.6880 0.7574; neighbours 6 O at 1.72–2.08 Å
O ×4 at 0.9011 0.2622 0.2846; neighbours 3 V at 1.72–2.08 Å
O ×4 at 0.0771 0.2590 0.5651; neighbours 2 Ti at 1.96 Å, 2 V at 2.02–2.33 Å
O ×4 at 0.2529 0.7554 0.3645; neighbours 2 V at 1.64–2.00 Å
O ×4 at 0.4346 0.7521 0.6280; neighbours 3 V at 1.88–1.95 Å
O ×4 at 0.5661 0.7431 0.8724; neighbours 2 V at 1.87–1.98 Å, 1 Ti at 1.88 Å
O ×4 at 0.2502 0.2474 0.1366; neighbours 1 Ti at 1.71 Å, 1 V at 1.91 Å
O ×4 at 0.4237 0.7406 0.9374; neighbours 3 V at 1.95–2.05 Å, 1 Ti at 2.28 Å
O ×4 at 0.1020 0.2431 0.2223; neighbours 2 V at 1.69–2.10 Å, 1 Ti at 2.16 Å
Volume 138.4 Å³ per formula unit, formation energy -2.673 eV/atom

---

### Ti3V2O9
Space group C2/c (No. 15), 56 atoms in the conventional cell
Cell: a = 19.253 Å, b = 5.045 Å, c = 6.924 Å, β = 94.59 °
Ti ×4 at 0.5000 0.5000 0.0000; neighbours 6 O at 1.94–1.96 Å
Ti ×8 at 0.3184 0.8250 0.0116; neighbours 5 O at 1.76–2.14 Å, 1 Ti at 2.73 Å, 1 V at 2.87 Å
V ×8 at 0.4401 0.9967 0.8334; neighbours 6 O at 1.89–2.10 Å, 1 V at 2.66 Å, 1 Ti at 2.87 Å
O ×8 at 0.4087 0.6679 0.9494; neighbours 2 Ti at 1.96–1.99 Å, 1 V at 1.96 Å
O ×8 at 0.3443 0.0490 0.7655; neighbours 1 V at 1.89 Å, 2 Ti at 1.90–2.14 Å
O ×8 at 0.0385 0.3306 0.9125; neighbours 1 Ti at 1.94 Å, 3 V at 1.97–2.10 Å
O ×8 at 0.2277 0.0283 0.4611; neighbours 2 Ti at 1.76–1.90 Å
O ×4 at 0.5000 0.3181 0.7500; neighbours 2 Ti at 1.96 Å, 2 V at 2.10 Å
Volume 167.6 Å³ per formula unit, formation energy -2.846 eV/atom